Relaxed crystal structure (computed, ±0.7 kcal/mol per atom)

LiMg6CeO8
Space group P4mm (No. 99), 16 atoms in the conventional cell
Cell: a = 4.127 Å, c = 10.440 Å
Li ×1 at 0.0000 0.0000 0.9672; neighbours 5 O at 2.01–2.07 Å
Ce ×1 at 0.0000 0.0000 0.4600; neighbours 6 O at 2.27–3.28 Å
Mg ×1 at 0.5000 0.5000 0.9855; neighbours 6 O at 2.06–2.21 Å
Mg ×1 at 0.5000 0.5000 0.5928; neighbours 5 O at 1.94–2.11 Å
Mg ×2 at 0.0000 0.5000 0.1755; neighbours 5 O at 1.96–2.15 Å
Mg ×2 at 0.0000 0.5000 0.7922; neighbours 6 O at 2.04–2.52 Å
O ×1 at 0.0000 0.0000 0.2332; neighbours 4 Mg at 2.15 Å, 1 Ce at 2.37 Å
O ×1 at 0.0000 0.0000 0.7745; neighbours 1 Li at 2.01 Å, 4 Mg at 2.07 Å, 1 Ce at 3.28 Å
O ×1 at 0.5000 0.5000 0.1968; neighbours 5 Mg at 2.08–2.21 Å
O ×1 at 0.5000 0.5000 0.7782; neighbours 6 Mg at 1.94–2.16 Å
O ×2 at 0.0000 0.5000 0.9879; neighbours 4 Mg at 1.96–2.06 Å, 2 Li at 2.07 Å
O ×2 at 0.0000 0.5000 0.5504; neighbours 3 Mg at 2.11–2.52 Å, 2 Ce at 2.27 Å
Volume 177.8 Å³ per formula unit, formation energy -1090 kcal/mol

---

Relaxed crystal structures (±5 kJ/mol per atom)

### CrC5PCl3O5
Space group P2_1/c (No. 14), 60 atoms in the conventional cell
Cell: a = 6.592 Å, b = 12.711 Å, c = 12.648 Å, β = 91.82 °
Cr ×4 at 0.7880 0.6997 0.3941; neighbours 5 C at 1.89–1.91 Å, 1 P at 2.24 Å
P ×4 at 0.8119 0.8660 0.3367; neighbours 3 Cl at 2.02–2.04 Å, 1 Cr at 2.24 Å
C ×4 at 0.5340 0.7378 0.4513; neighbours 1 O at 1.14 Å, 1 Cr at 1.91 Å
C ×4 at 0.6615 0.6587 0.2623; neighbours 1 O at 1.14 Å, 1 Cr at 1.91 Å
C ×4 at 0.0442 0.6652 0.3367; neighbours 1 O at 1.14 Å, 1 Cr at 1.91 Å
C ×4 at 0.9193 0.7398 0.5243; neighbours 1 O at 1.14 Å, 1 Cr at 1.91 Å
C ×4 at 0.7609 0.5601 0.4440; neighbours 1 O at 1.14 Å, 1 Cr at 1.89 Å
Cl ×4 at 0.0845 0.9200 0.2879; neighbours 1 P at 2.04 Å
Cl ×4 at 0.7425 0.9820 0.4391; neighbours 1 P at 2.02 Å
Cl ×4 at 0.6291 0.9077 0.2103; neighbours 1 P at 2.04 Å
O ×4 at 0.3844 0.7631 0.4866; neighbours 1 C at 1.14 Å
O ×4 at 0.5921 0.6337 0.1825; neighbours 1 C at 1.14 Å
O ×4 at 0.1964 0.6449 0.3016; neighbours 1 C at 1.14 Å
O ×4 at 0.9948 0.7639 0.6031; neighbours 1 C at 1.14 Å
O ×4 at 0.7444 0.4754 0.4733; neighbours 1 C at 1.14 Å
Volume 264.8 Å³ per formula unit, formation energy -1211 kJ/mol

### Sm23Ru7Cd4
Space group P6_3mc (No. 186), 68 atoms in the conventional cell
Cell: a = 9.744 Å, c = 21.863 Å
Sm ×6 at 0.2059 0.4117 0.7198; neighbours 3 Ru at 2.75–3.59 Å, 10 Sm at 3.53–3.73 Å, 2 Cd at 3.54 Å
Sm ×6 at 0.7939 0.5878 0.9469; neighbours 2 Ru at 2.71–2.75 Å, 2 Cd at 3.53 Å, 10 Sm at 3.60–3.72 Å
Sm ×6 at 0.2075 0.4150 0.9916; neighbours 1 Cd at 3.30 Å, 11 Sm at 3.46–3.99 Å, 2 Ru at 3.48 Å
Sm ×6 at 0.8732 0.7464 0.6369; neighbours 4 Ru at 2.84–3.50 Å, 1 Cd at 3.29 Å, 10 Sm at 3.43–3.72 Å
Sm ×6 at 0.4594 0.9188 0.8550; neighbours 2 Ru at 3.32–3.51 Å, 2 Cd at 3.33 Å, 10 Sm at 3.45–3.68 Å
Sm ×2 at 0.0000 0.0000 0.9978; neighbours 3 Ru at 2.84 Å, 3 Cd at 3.46 Å, 9 Sm at 3.50–3.72 Å
Sm ×6 at 0.4596 0.9192 0.5843; neighbours 3 Ru at 2.83–2.90 Å, 11 Sm at 3.65–3.75 Å
Sm ×6 at 0.7960 0.5920 0.7821; neighbours 3 Ru at 2.86–2.88 Å, 9 Sm at 3.43–3.78 Å, 3 Cd at 3.46–3.51 Å
Sm ×2 at 0.6667 0.3333 0.6462; neighbours 3 Ru at 2.89 Å, 12 Sm at 3.49–3.99 Å
Cd ×2 at 0.0000 0.0000 0.7515; neighbours 3 Cd at 3.02 Å, 9 Sm at 3.29–3.54 Å
Cd ×6 at 0.1061 0.2122 0.8626; neighbours 3 Cd at 3.02–3.10 Å, 9 Sm at 3.30–3.55 Å
Ru ×6 at 0.5163 0.0327 0.7097; neighbours 9 Sm at 2.75–3.50 Å
Ru ×2 at 0.6667 0.3333 0.8681; neighbours 9 Sm at 2.75–3.51 Å
Ru ×6 at 0.1464 0.2929 0.5621; neighbours 9 Sm at 2.71–3.59 Å
Volume 898.7 Å³ per formula unit, formation energy -906 kJ/mol

### MgWO4
Space group P2/c (No. 13), 12 atoms in the conventional cell
Cell: a = 4.670 Å, b = 5.661 Å, c = 4.908 Å, β = 90.54 °
Mg ×2 at 0.0000 0.3263 0.2500; neighbours 6 O at 2.04–2.16 Å
W ×2 at 0.5000 0.8174 0.2500; neighbours 6 O at 1.79–2.13 Å
O ×4 at 0.7571 0.3779 0.8999; neighbours 1 W at 1.79 Å, 2 Mg at 2.07–2.16 Å
O ×4 at 0.7167 0.8931 0.9362; neighbours 2 W at 1.90–2.13 Å, 1 Mg at 2.04 Å
Volume 64.9 Å³ per formula unit, formation energy -1524 kJ/mol